Crystal structures (calculated, machine-learned potential, ±0.7 kcal/mol per atom)

CaTiO2
Space group C2/m (No. 12), 32 atoms in the conventional cell
Cell: a = 16.669 Å, b = 2.999 Å, c = 8.093 Å, β = 93.75 °
Ca ×4 at 0.2290 0.5000 0.3166; neighbours 6 O at 2.21–2.47 Å
Ca ×4 at 0.8826 0.0000 0.0527; neighbours 6 O at 2.31–2.40 Å
Ti ×4 at 0.0952 0.5000 0.6011; neighbours 4 O at 1.93–2.13 Å, 2 Ti at 2.90 Å
Ti ×4 at 0.0490 0.0000 0.3037; neighbours 5 O at 2.10–2.20 Å, 2 Ti at 2.90 Å
O ×4 at 0.8427 0.0000 0.5271; neighbours 3 Ti at 2.13–2.19 Å, 3 Ca at 2.34–2.47 Å
O ×4 at 0.0298 0.5000 0.7896; neighbours 3 Ti at 1.93–2.10 Å, 2 Ca at 2.40 Å
O ×4 at 0.1866 0.5000 0.7843; neighbours 1 Ti at 2.06 Å, 4 Ca at 2.25–2.35 Å
O ×4 at 0.1140 0.5000 0.1646; neighbours 2 Ti at 2.20 Å, 3 Ca at 2.21–2.31 Å
Volume 50.5 Å³ per formula unit, formation energy -263 kcal/mol

---

CaTiO2
Space group C2/m (No. 12), 32 atoms in the conventional cell
Cell: a = 17.127 Å, b = 3.107 Å, c = 8.879 Å, β = 116.89 °
Ca ×4 at 0.1382 0.5000 0.6534; neighbours 5 O at 2.32–2.38 Å
Ca ×4 at 0.0197 0.0000 0.2520; neighbours 4 O at 2.29–2.47 Å
Ti ×4 at 0.3015 0.0000 0.6424; neighbours 6 O at 2.06–2.61 Å, 2 Ti at 2.81 Å
Ti ×4 at 0.3273 0.5000 0.9889; neighbours 6 O at 1.92–2.15 Å
O ×4 at 0.1329 0.0000 0.1812; neighbours 3 Ti at 1.92–2.13 Å, 1 Ca at 2.29 Å
O ×4 at 0.0905 0.5000 0.8656; neighbours 2 Ti at 2.10 Å, 3 Ca at 2.30–2.37 Å
O ×4 at 0.3320 0.5000 0.5082; neighbours 3 Ti at 2.06–2.16 Å, 3 Ca at 2.32–2.47 Å
O ×4 at 0.2347 0.0000 0.8546; neighbours 4 Ti at 2.10–2.61 Å, 2 Ca at 2.38 Å
Volume 52.7 Å³ per formula unit, formation energy -249 kcal/mol

---

CaTi2O4
Space group I4_1/a (No. 88), 28 atoms in the conventional cell, origin choice 2
Cell: a = 6.219 Å, c = 9.042 Å
Ca ×4 at 0.5000 0.7500 0.1250; neighbours 4 O at 2.19 Å
Ti ×8 at 0.2500 0.2500 0.2500; neighbours 6 O at 1.99–2.12 Å
O ×16 at 0.2149 0.2360 0.0174; neighbours 3 Ti at 1.99–2.12 Å, 1 Ca at 2.19 Å
Volume 87.4 Å³ per formula unit, formation energy -510 kcal/mol